## Relaxed crystal structure (calculated, ±0.9 kcal/mol per atom)

### SrU2O6
Space group Immm (No. 71), 18 atoms in the conventional cell
Cell: a = 3.882 Å, b = 5.467 Å, c = 11.099 Å
Sr ×2 at 0.5000 0.0000 0.5000; neighbours 8 O at 2.46 Å
U ×4 at 0.5000 0.0000 0.8344; neighbours 8 O at 2.20–2.33 Å
O ×8 at 0.5000 0.2661 0.6790; neighbours 3 U at 2.26–2.33 Å, 1 Sr at 2.46 Å
O ×4 at 0.0000 0.7213 0.5000; neighbours 2 U at 2.20 Å, 2 Sr at 2.47 Å
Volume 117.8 Å³ per formula unit, formation energy -737 kcal/mol

---

## Relaxed crystal structure (±4 kJ/mol per atom)

Sr2UO5
Space group P2_1/c (No. 14), 32 atoms in the conventional cell
Cell: a = 8.060 Å, b = 5.643 Å, c = 11.886 Å, β = 108.71 °
Sr ×4 at 0.3430 0.4278 0.6817; neighbours 7 O at 2.47–2.69 Å
Sr ×4 at 0.1615 0.9976 0.8631; neighbours 7 O at 2.43–2.90 Å
U ×2 at 0.5000 0.5000 0.0000; neighbours 6 O at 2.02–2.21 Å
U ×2 at 0.0000 0.5000 0.0000; neighbours 6 O at 1.96–2.18 Å
O ×4 at 0.2490 0.1546 0.5010; neighbours 2 U at 2.18–2.21 Å, 2 Sr at 2.51–2.55 Å
O ×4 at 0.4839 0.2618 0.3809; neighbours 1 U at 2.02 Å, 3 Sr at 2.50–2.88 Å
O ×4 at 0.8942 0.2988 0.4268; neighbours 1 U at 1.96 Å, 3 Sr at 2.47–2.90 Å
O ×4 at 0.0561 0.1697 0.6655; neighbours 1 U at 2.10 Å, 3 Sr at 2.43–2.69 Å
O ×4 at 0.6086 0.2075 0.6429; neighbours 1 U at 2.02 Å, 3 Sr at 2.49–2.64 Å
Volume 128.0 Å³ per formula unit, formation energy -2661 kJ/mol